Relaxed crystal structure (calculated, machine-learned potential, ±0.7 kcal/mol per atom)

Li2CrFe2O6
Space group P-1 (No. 2), 33 atoms in the conventional cell
Cell: a = 6.551 Å, b = 6.620 Å, c = 8.134 Å, α = 71.89 °, β = 71.70 °, γ = 83.59 °
Li ×2 at 0.0033 0.3275 0.1678; neighbours 6 O at 2.05–2.31 Å
Li ×2 at 0.6645 0.3255 0.5039; neighbours 6 O at 2.04–2.26 Å
Li ×2 at 0.6631 0.0077 0.8285; neighbours 6 O at 2.06–2.23 Å
Cr ×1 at 0.0000 0.0000 0.0000; neighbours 6 O at 1.87–1.97 Å
Cr ×2 at 0.6664 0.9999 0.3348; neighbours 6 O at 1.93–2.00 Å
Fe ×2 at 0.3376 0.6704 0.0027; neighbours 6 O at 1.98–2.05 Å
Fe ×2 at 0.0009 0.6715 0.3333; neighbours 6 O at 1.96–2.04 Å
Fe ×2 at 0.6671 0.6683 0.6658; neighbours 6 O at 1.85–2.07 Å
O ×2 at 0.3239 0.3169 0.5673; neighbours 2 Fe at 1.85–2.03 Å, 1 Cr at 2.00 Å, 2 Li at 2.13–2.26 Å
O ×2 at 0.9835 0.3061 0.9259; neighbours 1 Cr at 1.93 Å, 2 Fe at 2.00–2.04 Å, 2 Li at 2.06–2.31 Å
O ×2 at 0.6467 0.3079 0.2580; neighbours 1 Cr at 1.94 Å, 2 Fe at 1.96–2.05 Å, 2 Li at 2.08–2.22 Å
O ×2 at 0.3169 0.9853 0.9173; neighbours 2 Cr at 1.97–1.99 Å, 1 Fe at 1.99 Å, 2 Li at 2.13–2.16 Å
O ×2 at 0.9865 0.9922 0.2354; neighbours 2 Cr at 1.87–2.00 Å, 1 Fe at 2.03 Å, 2 Li at 2.12–2.19 Å
O ×2 at 0.3158 0.6608 0.2540; neighbours 3 Fe at 1.96–2.07 Å, 2 Li at 2.04–2.09 Å
O ×2 at 0.6439 0.9937 0.5839; neighbours 2 Cr at 1.93–1.97 Å, 1 Fe at 2.05 Å, 2 Li at 2.06–2.10 Å
O ×2 at 0.9806 0.6459 0.5923; neighbours 3 Fe at 1.95–2.02 Å, 2 Li at 2.05–2.22 Å
O ×2 at 0.6596 0.6551 0.8984; neighbours 3 Fe at 1.85–2.05 Å, 2 Li at 2.11–2.23 Å
Volume 106.1 Å³ per formula unit, formation energy -484 kcal/mol